## Crystal structures (calculated, from a machine-learned potential, ±1.2 kcal/mol per atom)

Y3Os4Si12
Space group Cmce (No. 64), 76 atoms in the conventional cell
Cell: a = 18.476 Å, b = 8.093 Å, c = 8.094 Å
Y ×8 at 0.2500 0.2509 0.2500
Y ×4 at 0.5000 0.0000 0.0000
Si ×8 at 0.2058 0.5000 0.5000
Si ×8 at 0.5000 0.6676 0.8324
Si ×16 at 0.3824 0.7273 0.0037
Si ×16 at 0.3824 0.0029 0.2728
Os ×8 at 0.0000 0.1265 0.1266
Os ×8 at 0.3314 0.0000 0.0000
Volume 302.6 Å³ per formula unit, formation energy −240 kcal/mol

Y5Os4Si14
Space group P2_1/c (No. 14), 46 atoms in the conventional cell
Cell: a = 12.679 Å, b = 7.998 Å, c = 7.918 Å, β = 98.64 °
Y ×4 at 0.6366 0.2544 0.1576
Y ×4 at 0.3642 0.2499 0.3386
Y ×2 at 0.0000 0.5000 0.5000
Si ×4 at 0.5584 1.0000 0.8925
Si ×4 at 0.4462 0.5005 0.1133
Si ×4 at 0.8204 0.9936 0.6769
Si ×4 at 0.8202 0.4937 0.7376
Si ×4 at 0.8205 0.7210 0.9627
Si ×4 at 0.0001 0.6672 0.8334
Si ×4 at 0.8207 0.2214 0.4497
Os ×4 at 0.9997 0.8734 0.6282
Os ×4 at 0.7465 0.5002 0.4397
Volume 396.9 Å³ per formula unit, formation energy −344 kcal/mol

Y9Os4Si20
Space group P2_1/c (No. 14), 66 atoms in the conventional cell
Cell: a = 19.449 Å, b = 7.851 Å, c = 8.005 Å, β = 95.90 °
Y ×4 at 0.2639 0.2481 0.1933
Y ×4 at 0.0875 0.5029 0.1451
Y ×4 at 0.7357 0.2485 0.3103
Y ×2 at 0.5000 0.5000 0.5000
Y ×4 at 0.9123 0.4961 0.3505
Si ×4 at 0.4998 0.1663 0.3326
Si ×4 at 0.6164 0.9935 0.3073
Si ×4 at 0.7902 0.5041 0.0719
Si ×4 at 0.1372 0.2538 0.4101
Si ×4 at 0.6163 0.4935 0.2507
Si ×4 at 0.6168 0.7194 0.0227
Si ×4 at 0.6166 0.2817 0.0354
Si ×4 at 0.7870 0.9955 0.0714
Si ×4 at 0.8559 0.2473 0.0890
Si ×4 at 0.9754 0.2474 0.1184
Os ×4 at 0.6653 0.0005 0.0412
Os ×4 at 0.4998 0.3709 0.1260
Volume 607.9 Å³ per formula unit, formation energy −507 kcal/mol

YOs2Si2
Space group I4/mmm (No. 139), 10 atoms in the conventional cell
Cell: a = 4.136 Å, c = 9.622 Å
Y ×2 at 0.0000 0.0000 0.0000
Si ×4 at 0.0000 0.0000 0.3725
Os ×4 at 0.5000 0.0000 0.2500
Volume 82.3 Å³ per formula unit, formation energy −80 kcal/mol